## Crystal structure (computed, from a machine-learned potential, ±5 kJ/mol per atom)

### Ca2TiN2
Space group C2/m (No. 12), 20 atoms in the conventional cell
Cell: a = 10.820 Å, b = 5.041 Å, c = 6.732 Å, β = 114.93 °
Ca ×4 at 0.3262 0.0000 0.3996
Ca ×4 at 0.4835 0.5000 0.2491
Ti ×4 at 0.1429 0.5000 0.1173
N ×4 at 0.3109 0.5000 0.3761
N ×4 at 0.0023 0.5000 0.7882
Volume 83.2 Å³ per formula unit, formation energy -516 kJ/mol